# Relaxed crystal structure (calculated, ±0.03 eV/atom)

### Si9C8NO19
Space group P-1 (No. 2), 74 atoms in the conventional cell
Cell: a = 7.301 Å, b = 9.512 Å, c = 15.761 Å, α = 91.68 °, β = 90.93 °, γ = 90.05 °
Si ×2 at 0.5483 0.1964 0.4655; neighbours 4 O at 1.60–1.66 Å
Si ×2 at 0.9565 0.2003 0.0235; neighbours 4 O at 1.60–1.65 Å
Si ×2 at 0.7562 0.6043 0.4624; neighbours 4 O at 1.59–1.61 Å
Si ×2 at 0.7458 0.6053 0.0409; neighbours 4 O at 1.59–1.63 Å
Si ×2 at 0.6011 0.3878 0.3200; neighbours 4 O at 1.60–1.62 Å
Si ×2 at 0.8967 0.4036 0.1814; neighbours 4 O at 1.59–1.63 Å
Si ×2 at 0.8416 0.3506 0.5730; neighbours 4 O at 1.61 Å
Si ×2 at 0.6724 0.3497 0.9264; neighbours 4 O at 1.59–1.62 Å
Si ×2 at 0.2594 0.5498 0.2516; neighbours 4 O at 1.60 Å
C ×2 at 0.7291 0.6732 0.2384; neighbours 1 C at 1.27 Å
C ×2 at 0.7680 0.7972 0.2179; neighbours 1 C at 1.27 Å, 1 N at 1.31 Å
C ×2 at 0.5367 0.1109 0.1680; neighbours 2 C at 1.28–1.33 Å
C ×2 at 0.9876 0.1045 0.3045; neighbours 2 C at 1.28–1.32 Å
C ×2 at 0.4006 0.1683 0.1310; neighbours 1 C at 1.28 Å
C ×2 at 0.1100 0.1572 0.3549; neighbours 1 C at 1.28 Å
C ×2 at 0.6816 0.0592 0.2081; neighbours 2 C at 1.33–1.43 Å, 1 N at 1.38 Å
C ×2 at 0.8479 0.0570 0.2575; neighbours 2 C at 1.32–1.43 Å, 1 N at 1.38 Å
N ×2 at 0.7679 0.9343 0.2256; neighbours 3 C at 1.31–1.38 Å
O ×2 at 0.5622 0.2427 0.3681; neighbours 2 Si at 1.61 Å
O ×2 at 0.9331 0.2739 0.1157; neighbours 2 Si at 1.61 Å
O ×2 at 0.7384 0.2321 0.5153; neighbours 2 Si at 1.61 Å
O ×2 at 0.7733 0.2163 0.9663; neighbours 2 Si at 1.61 Å
O ×2 at 0.7949 0.5080 0.5432; neighbours 2 Si at 1.61 Å
O ×2 at 0.7726 0.4905 0.9652; neighbours 2 Si at 1.61–1.62 Å
O ×2 at 0.6697 0.5025 0.3894; neighbours 2 Si at 1.60 Å
O ×2 at 0.8051 0.5323 0.1292; neighbours 2 Si at 1.63 Å
O ×2 at 0.4205 0.4413 0.2720; neighbours 2 Si at 1.60 Å
O ×2 at 0.0808 0.4579 0.2265; neighbours 2 Si at 1.59–1.61 Å
O ×2 at 0.7556 0.3528 0.2506; neighbours 2 Si at 1.60 Å
O ×2 at 0.5138 0.0245 0.4566; neighbours 1 O at 1.48 Å, 1 Si at 1.66 Å
O ×2 at 0.9883 0.0323 0.0429; neighbours 1 O at 1.48 Å, 1 Si at 1.65 Å
O ×2 at 0.3880 0.2747 0.5158; neighbours 2 Si at 1.59 Å
O ×2 at 0.1240 0.2626 0.9718; neighbours 2 Si at 1.59 Å
O ×2 at 0.0585 0.3241 0.5685; neighbours 2 Si at 1.60 Å
O ×2 at 0.4623 0.3457 0.9534; neighbours 2 Si at 1.59 Å
O ×2 at 0.7784 0.3434 0.6700; neighbours 2 Si at 1.60 Å
O ×2 at 0.6894 0.3507 0.8257; neighbours 2 Si at 1.59–1.61 Å
Volume 546.9 Å³ per formula unit, formation energy -1.729 eV/atom